Crystal structures (computed, ±0.05 eV/atom)

### CrNi15Al4
Space group P4/mmm (No. 123), 20 atoms in the conventional cell
Cell: a = 3.537 Å, c = 17.705 Å
Al ×2 at 0.5000 0.5000 0.2008
Al ×2 at 0.5000 0.5000 0.3999
Cr ×1 at 0.5000 0.5000 0.0000
Ni ×1 at 0.0000 0.0000 0.0000
Ni ×2 at 0.0000 0.0000 0.1986
Ni ×2 at 0.0000 0.0000 0.3996
Ni ×4 at 0.0000 0.5000 0.0980
Ni ×4 at 0.0000 0.5000 0.2995
Ni ×2 at 0.0000 0.5000 0.5000
Volume 221.4 Å³ per formula unit, formation energy -0.344 eV/atom

### Ca8Mn5Ti3O24
Space group Pm (No. 6), 160 atoms in the conventional cell
Cell: a = 10.568 Å, b = 14.986 Å, c = 10.655 Å, β = 90.00 °
Ca: neighbours 10 to 12 O at 2.29–3.15 Å
Ti: neighbours 6 O at 1.90–1.97 Å
Mn: neighbours 6 O at 1.87–1.94 Å
O: neighbours 0 to 2 Ti at 1.90–1.97 Å, 3 to 4 Ca at 2.29–3.15 Å, 0 to 2 Mn at 1.87–1.94 Å
Volume 421.8 Å³ per formula unit, formation energy -2.885 eV/atom

### Ga4P4O17
Space group R-3c (No. 167), 450 atoms in the conventional cell
Cell: a = 16.994 Å, c = 41.866 Å
Ga ×36 at 0.1797 0.9953 0.5907
Ga ×36 at 0.6057 0.5721 0.8015
P ×36 at 0.5123 0.8500 0.5744
P ×36 at 0.9681 0.5763 0.8039
O ×36 at 0.9432 0.4816 0.8161
O ×36 at 0.5701 0.8959 0.7194
O ×36 at 0.5866 0.8859 0.5489
O ×36 at 0.0049 0.3071 0.5014
O ×36 at 0.4392 0.8697 0.5629
O ×36 at 0.6049 0.7119 0.5451
O ×36 at 0.1018 0.6509 0.6064
O ×36 at 0.6092 0.4139 0.7449
O ×18 at 0.0000 0.4993 0.7500
Volume 581.8 Å³ per formula unit, formation energy -2.204 eV/atom

### CaU2Si2O17
Space group P2_1/c (No. 14), 88 atoms in the conventional cell
Cell: a = 6.789 Å, b = 14.566 Å, c = 12.714 Å, β = 91.72 °
Ca ×4 at 0.2499 0.0704 0.7276
U ×4 at 0.3072 0.2424 0.9853
U ×4 at 0.9797 0.8283 0.7667
Si ×4 at 0.8486 0.2282 0.9751
Si ×4 at 0.4886 0.3644 0.7417
O ×4 at 0.0442 0.2043 0.7184
O ×4 at 0.3119 0.3462 0.0652
O ×4 at 0.0030 0.5471 0.2542
O ×4 at 0.2961 0.1419 0.8998
O ×4 at 0.3388 0.3241 0.8335
O ×4 at 0.0124 0.7072 0.0886
O ×4 at 0.3401 0.3365 0.6395
O ×4 at 0.0183 0.6702 0.4473
O ×4 at 0.3723 0.7530 0.0141
O ×4 at 0.2980 0.6891 0.2620
O ×4 at 0.2851 0.5326 0.9890
O ×4 at 0.4778 0.5291 0.2455
O ×4 at 0.4250 0.5219 0.4962
O ×4 at 0.1574 0.9755 0.5595
O ×4 at 0.3072 0.8802 0.2048
O ×4 at 0.1856 0.8857 0.1339
O ×4 at 0.2338 0.5786 0.9093
Volume 314.2 Å³ per formula unit, formation energy -2.179 eV/atom

### Li5La3Nb14O42
Space group P1 (No. 1), 64 atoms in the conventional cell
Cell: a = 5.495 Å, b = 8.829 Å, c = 18.280 Å, α = 84.20 °, β = 89.96 °, γ = 72.36 °
Li: neighbours 4 to 5 O at 2.01–2.45 Å
La: neighbours 11 to 12 O at 2.45–3.01 Å
Nb: neighbours 6 O at 1.80–2.30 Å
O: neighbours 2 Nb at 1.80–2.30 Å, 0 to 1 Li at 2.01–2.45 Å, 0 to 2 La at 2.45–3.01 Å
Volume 840.4 Å³ per formula unit, formation energy -2.920 eV/atom

### Pr2SeO2
Space group P-3m1 (No. 164), 5 atoms in the conventional cell
Cell: a = 3.980 Å, c = 6.991 Å
Pr ×2 at 0.6667 0.3333 0.7126
Se ×1 at 0.0000 0.0000 0.0000
O ×2 at 0.3333 0.6667 0.6253
Volume 95.9 Å³ per formula unit, formation energy -3.378 eV/atom

### Li3V3O5F3
Space group P1 (No. 1), 14 atoms in the conventional cell
Cell: a = 5.750 Å, b = 5.828 Å, c = 5.875 Å, α = 119.28 °, β = 90.18 °, γ = 118.92 °
Li ×1 at 0.0098 0.0268 0.0210
Li ×1 at 0.7468 0.4810 0.2348
Li ×1 at 0.3726 0.7526 0.6268
V ×1 at 0.3576 0.2132 0.6018
V ×1 at 0.3631 0.7418 0.1315
V ×1 at 0.8769 0.2532 0.6265
O ×1 at 0.1524 0.7731 0.3772
O ×1 at 0.6074 0.2044 0.3685
O ×1 at 0.6113 0.2521 0.8319
O ×1 at 0.1533 0.2758 0.4274
O ×1 at 0.1414 0.2806 0.8682
F ×1 at 0.6276 0.7676 0.3872
F ×1 at 0.1259 0.7377 0.8704
F ×1 at 0.6038 0.7401 0.8768
Volume 142.7 Å³ per formula unit, formation energy -2.709 eV/atom

### Mg3Si4
Space group Cm (No. 8), 28 atoms in the conventional cell
Cell: a = 14.958 Å, b = 3.664 Å, c = 11.170 Å, β = 120.08 °
Mg ×2 at 0.2947 0.0000 0.5743
Mg ×2 at 0.3827 0.5000 0.8232
Mg ×2 at 0.4632 0.0000 0.2668
Mg ×2 at 0.7251 0.5000 0.8082
Mg ×2 at 0.0632 0.0000 0.1285
Mg ×2 at 0.4257 0.5000 0.4903
Si ×2 at 0.0912 0.0000 0.4522
Si ×2 at 0.1958 0.5000 0.3380
Si ×2 at 0.5234 0.0000 0.7256
Si ×2 at 0.6243 0.0000 0.6035
Si ×2 at 0.5769 0.5000 0.8844
Si ×2 at 0.2569 0.0000 0.0684
Si ×2 at 0.2820 0.0000 0.2963
Si ×2 at 0.3481 0.5000 0.0404
Volume 132.4 Å³ per formula unit, formation energy 0.103 eV/atom